## GdDyNi2 polymorphs (computed, machine-learned potential, ±0.6 kcal/mol)

A) Amm2, 80.1 Å³ per formula unit, energy above the lowest 0.1 kcal/mol
   Gd: 7 Ni at 2.88–2.94 Å, 6 Dy at 3.56–3.60 Å, 4 Gd at 3.72–4.19 Å
   Dy: 7 Ni at 2.85–2.98 Å, 6 Gd at 3.56–3.60 Å, 4 Dy at 3.72–4.19 Å
   Ni: 2 Ni at 2.57 Å, 3 to 4 Dy at 2.85–2.98 Å, 3 to 4 Gd at 2.88–2.94 Å

B) Pm, 80.1 Å³ per formula unit, energy above the lowest 0.0 kcal/mol
   Gd: 7 Ni at 2.87–2.97 Å, 2 to 5 Dy at 3.57–3.77 Å, 5 to 8 Gd at 3.55–4.19 Å
   Dy: 7 Ni at 2.84–2.95 Å, 2 to 5 Gd at 3.57–3.77 Å, 5 to 8 Dy at 3.57–4.19 Å
   Ni: 2 Ni at 2.55–2.57 Å, 1 to 6 Dy at 2.84–2.95 Å, 1 to 6 Gd at 2.87–2.97 Å

* * *

## GdErO3 polymorphs (±3 kJ/mol)

A) Amm2, 87.5 Å³ per formula unit, relative energy 66.5 kJ/mol; a = 3.664 Å, b = 4.244 Å, c = 11.257 Å
   Gd: 6 O at 2.30–2.38 Å
   Er: 5 O at 2.12–2.21 Å
   O: 1 to 2 Er at 2.12–2.21 Å, 2 Gd at 2.30–2.38 Å
B) C2, 75.0 Å³ per formula unit, relative energy 0.0 kJ/mol; a = 15.027 Å, b = 10.629 Å, c = 10.625 Å, β = 135.0 °
   Gd: 6 O at 2.25–2.39 Å
   Er: 6 O at 2.22–2.34 Å
   O: 1 to 3 Er at 2.22–2.34 Å, 1 to 3 Gd at 2.25–2.39 Å

* * *

## GdErAl6 polymorphs (±7 meV/atom)

a) P6_3/mmc, 151.9 Å³ per formula unit, relative energy 0 meV/atom
   Gd: 12 Al at 3.04–3.06 Å, 6 Er at 4.24 Å, 2 Gd at 4.75 Å
   Er: 12 Al at 2.95–3.04 Å, 6 Gd at 4.24 Å
   Al: 4 to 6 Al at 2.74–2.91 Å, 2 Er at 2.95–3.04 Å, 2 Gd at 3.04–3.06 Å
b) R3m, 152.9 Å³ per formula unit, relative energy 3 meV/atom
   Gd: 12 Al at 3.01–3.08 Å, 0 to 3 Gd at 4.15 Å, 4 to 7 Er at 4.14–4.60 Å
   Er: 12 Al at 2.99–3.08 Å, 3 to 7 Gd at 4.14–4.60 Å, 1 to 4 Er at 4.30–4.58 Å
   Al: 4 to 6 Al at 2.72–2.88 Å, 1 to 3 Er at 2.99–3.08 Å, 1 to 3 Gd at 3.01–3.08 Å

* * *

## Crystal structure (±0.05 eV per atom)

### GdErAl6
Space group P6_3/mmc (No. 194), 16 atoms in the conventional cell
Cell: a = 6.077 Å, c = 9.496 Å
Gd ×2 at 0.0000 0.0000 0.5000
Er ×2 at 0.6667 0.3333 0.2500
Al ×6 at 0.6341 0.8170 0.2500
Al ×6 at 0.5000 0.0000 0.5000
Volume 151.9 Å³ per formula unit, formation energy -3.78 eV per formula unit

* * *

## CaGdEuSbO6 polymorphs (±1.5 kcal/mol)

A) P-1, 136.6 Å³ per formula unit, relative energy 0.0 kcal/mol; a = 5.711 Å, b = 5.856 Å, c = 8.169 Å, α = 89.8 °, β = 89.6 °, γ = 89.9 °
   Ca: 8 O at 2.36–2.98 Å
   Eu: 8 O at 2.48–2.90 Å
   Gd: 6 O at 2.24–2.29 Å
   Sb: 6 O at 1.97–2.00 Å
   O: 1 Sb at 1.97–2.00 Å, 1 Gd at 2.24–2.29 Å, 1 to 2 Eu at 2.48–2.90 Å, 1 to 2 Ca at 2.36–2.98 Å

B) F-43m, 142.8 Å³ per formula unit, relative energy 30.5 kcal/mol; a = 8.296 Å
   Ca: 12 O at 2.94 Å
   Eu: 12 O at 2.94 Å
   Gd: 6 O at 2.20 Å
   Sb: 6 O at 1.95 Å
   O: 1 Sb at 1.95 Å, 1 Gd at 2.20 Å, 2 Eu at 2.94 Å, 2 Ca at 2.94 Å

* * *

## Bond lengths by coordination number

{"bond": "Gd–F", "neighbours": "8", "average length, median (Å)": "2.29", "average length, middle 80% (Å)": "2.28–2.31", "crystals": "9", "example": "GdZrF7"}
{"bond": "Gd–F", "neighbours": "9", "average length, median (Å)": "2.35", "average length, middle 80% (Å)": "2.34–2.39", "crystals": "4", "example": "NaGdF4"}

* * *

## Gd2Fe17 polymorphs (±12 kJ/mol)

A) R-3m, 259.7 Å³ per formula unit, relative energy 0.9 kJ/mol; a = 8.508 Å, c = 12.427 Å
   Gd (0.333, 0.667, 0.007): 19 Fe at 3.02–3.27 Å, 1 Gd at 3.97 Å
   Fe (0.500, 0.001, 0.156): 9 Fe at 2.46–2.65 Å, 3 Gd at 3.08–3.25 Å
   Fe (0.374, 0.333, 0.333): 11 Fe at 2.44–3.53 Å, 2 Gd at 3.02 Å
   Fe (0.333, 0.667, 0.763): 13 Fe at 2.39–2.76 Å, 1 Gd at 3.03 Å
   Fe (0.500, 0.000, 0.500): 10 Fe at 2.44–2.61 Å, 2 Gd at 3.27 Å
B) P6_3/mmc, 259.6 Å³ per formula unit, relative energy 0.0 kJ/mol; a = 8.508 Å, c = 8.284 Å
   Gd (0.000, 0.000, 0.750): 18 Fe at 3.00–3.30 Å, 2 Gd at 4.14 Å
   Gd (0.667, 0.333, 0.250): 20 Fe at 2.95–3.21 Å
   Fe (0.667, 0.333, 0.893): 13 Fe at 2.38–2.76 Å, 1 Gd at 2.95 Å
   Fe (0.500, 0.000, 0.000): 10 Fe at 2.45–2.61 Å, 2 Gd at 3.21 Å
   Fe (0.372, 0.043, 0.750): 11 Fe at 2.43–3.53 Å, 2 Gd at 3.00–3.05 Å
   Fe (0.834, 0.668, 0.017): 9 Fe at 2.46–2.67 Å, 3 Gd at 3.12–3.30 Å

* * *

## Crystal structures (±0.7 kcal/mol per atom)

### Sr2GdFe3O9
Space group P-3c1 (No. 165), 30 atoms in the conventional cell
Cell: a = 5.438 Å, c = 13.100 Å
Sr ×4 at 0.3333 0.6667 0.4172; neighbours 12 O at 2.51–2.93 Å
Gd ×2 at 0.0000 0.0000 0.7500; neighbours 12 O at 2.35–3.09 Å
Fe ×4 at 0.3333 0.6667 0.6663; neighbours 6 O at 1.93–1.95 Å
Fe ×2 at 0.0000 0.0000 0.0000; neighbours 6 O at 1.92 Å
O ×12 at 0.2015 0.8768 0.0873; neighbours 2 Fe at 1.92 Å, 3 Sr at 2.51–2.93 Å, 1 Gd at 2.63 Å
O ×6 at 0.5684 0.5684 0.7500; neighbours 2 Fe at 1.95 Å, 2 Gd at 2.35–3.09 Å, 2 Sr at 2.72 Å
Volume 167.8 Å³ per formula unit, formation energy -842 kcal/mol

---

### Gd2FeVO6
Space group P2_1/c (No. 14), 20 atoms in the conventional cell
Cell: a = 5.321 Å, b = 5.604 Å, c = 9.281 Å, β = 124.94 °
Gd ×4 at 0.7320 0.5659 0.7495; neighbours 9 O at 2.27–3.17 Å
V ×2 at 0.0000 0.0000 0.0000; neighbours 6 O at 1.98–2.02 Å
Fe ×2 at 0.5000 0.0000 0.5000; neighbours 6 O at 2.00–2.03 Å
O ×4 at 0.2455 0.7998 0.5534; neighbours 1 V at 2.01 Å, 1 Fe at 2.03 Å, 3 Gd at 2.31–2.68 Å
O ×4 at 0.3603 0.1990 0.0537; neighbours 1 Fe at 2.02 Å, 1 V at 2.02 Å, 3 Gd at 2.30–2.67 Å
O ×4 at 0.8555 0.9661 0.7515; neighbours 1 V at 1.98 Å, 1 Fe at 2.00 Å, 3 Gd at 2.27–3.17 Å
Volume 113.4 Å³ per formula unit, formation energy -703 kcal/mol

* * *

## Crystal structures (±0.05 eV per atom)

### GdYFe2O6
Space group Pmc2_1 (No. 26), 20 atoms in the conventional cell
Cell: a = 7.596 Å, b = 5.286 Å, c = 5.597 Å
Gd ×2 at 0.0000 0.7324 0.4329
Y ×2 at 0.5000 0.7679 0.5703
Fe ×4 at 0.7476 0.7494 0.0008
O ×4 at 0.3079 0.0570 0.8043
O ×4 at 0.8033 0.4428 0.1964
O ×2 at 0.5000 0.6377 0.9595
O ×2 at 0.0000 0.8537 0.0342
Volume 112.4 Å³ per formula unit, formation energy −28.66 eV per formula unit

### Gd3YFe4O12
Space group Pm (No. 6), 20 atoms in the conventional cell
Cell: a = 5.303 Å, b = 7.611 Å, c = 5.604 Å, β = 90.03 °
Gd ×1 at 0.0169 0.0000 0.0672
Gd ×1 at 0.5169 0.5000 0.4341
Gd ×1 at 0.9825 0.5000 0.9324
Y ×1 at 0.4819 0.0000 0.5695
Fe ×2 at 0.5003 0.7510 0.0006
Fe ×2 at 0.9996 0.2487 0.5002
O ×2 at 0.1954 0.1947 0.8016
O ×2 at 0.3079 0.8067 0.3053
O ×2 at 0.8072 0.6965 0.1962
O ×2 at 0.6945 0.3039 0.6975
O ×1 at 0.6048 0.0000 0.9603
O ×1 at 0.8880 0.0000 0.4641
O ×1 at 0.3954 0.5000 0.0355
O ×1 at 0.1037 0.5000 0.5337
Volume 226.2 Å³ per formula unit, formation energy −56.97 eV per formula unit

### GdY3Fe4O12
Space group Pm (No. 6), 20 atoms in the conventional cell
Cell: a = 5.271 Å, b = 7.579 Å, c = 5.591 Å, β = 90.03 °
Gd ×1 at 0.4824 0.0000 0.4319
Y ×1 at 0.0189 0.0000 0.9299
Y ×1 at 0.5185 0.5000 0.5714
Y ×1 at 0.9819 0.5000 0.0698
Fe ×2 at 0.4998 0.2511 0.0006
Fe ×2 at 0.0003 0.7486 0.5003
O ×2 at 0.1906 0.8060 0.1939
O ×2 at 0.3062 0.1955 0.6976
O ×2 at 0.8069 0.3078 0.8040
O ×2 at 0.6915 0.6927 0.3053
O ×1 at 0.6113 0.0000 0.0352
O ×1 at 0.8959 0.0000 0.5389
O ×1 at 0.3884 0.5000 0.9606
O ×1 at 0.1124 0.5000 0.4590
Volume 223.4 Å³ per formula unit, formation energy −57.66 eV per formula unit

### Gd2Fe12P7
Space group P-6 (No. 174), 21 atoms in the conventional cell
Cell: a = 9.013 Å, c = 3.648 Å
Gd ×1 at 0.3333 0.6667 0.5000
Gd ×1 at 0.0000 0.0000 0.0000
Fe ×3 at 0.7218 0.9628 0.5000
Fe ×3 at 0.9398 0.4522 0.5000
Fe ×3 at 0.0994 0.3812 0.0000
Fe ×3 at 0.7639 0.2142 0.0000
P ×3 at 0.9645 0.2212 0.5000
P ×3 at 0.0686 0.6213 0.0000
P ×1 at 0.6667 0.3333 0.5000
Volume 256.6 Å³ per formula unit, formation energy −13.79 eV per formula unit

### GdFe5P3
Space group Pnma (No. 62), 36 atoms in the conventional cell
Cell: a = 11.910 Å, b = 3.667 Å, c = 10.363 Å
Gd ×4 at 0.2046 0.2500 0.4196
Fe ×4 at 0.7004 0.2500 0.3746
Fe ×4 at 0.9906 0.2500 0.5948
Fe ×4 at 0.8237 0.7500 0.2807
Fe ×4 at 0.0120 0.7500 0.7933
Fe ×4 at 0.0668 0.7500 0.0366
P ×4 at 0.3721 0.2500 0.7341
P ×4 at 0.8871 0.7500 0.0764
P ×4 at 0.1045 0.7500 0.5999
Volume 113.1 Å³ per formula unit, formation energy −6.19 eV per formula unit

### GdFe2Si2
Space group I4/mmm (No. 139), 10 atoms in the conventional cell
Cell: a = 3.954 Å, c = 9.721 Å
Gd ×2 at 0.5000 0.5000 0.5000
Fe ×4 at 0.5000 0.0000 0.2500
Si ×4 at 0.0000 0.0000 0.3691
Volume 76.0 Å³ per formula unit, formation energy −3.08 eV per formula unit

* * *

## Crystal structures (±0.03 eV/atom)

### Gd2GaSbO7
Space group Imma (No. 74), 44 atoms in the conventional cell
Cell: a = 7.178 Å, b = 7.291 Å, c = 10.209 Å
Gd ×4; neighbours 8 O at 2.20–2.51 Å
Gd ×4; neighbours 8 O at 2.23–2.51 Å
Ga ×4; neighbours 6 O at 1.98–2.02 Å
Sb ×4; neighbours 6 O at 1.96–1.99 Å
O ×4; neighbours 2 Ga at 1.98 Å, 2 Gd at 2.50 Å
O ×4; neighbours 2 Sb at 1.99 Å, 2 Gd at 2.51 Å
O ×16; neighbours 1 Sb at 1.96 Å, 1 Ga at 2.02 Å, 2 Gd at 2.49 Å
O ×4; neighbours 4 Gd at 2.20–2.23 Å
Volume 133.6 Å³ per formula unit, formation energy -2.888 eV/atom

### Sr2GdGaO5
Space group Fmmm (No. 69), 72 atoms in the conventional cell
Cell: a = 9.403 Å, b = 9.433 Å, c = 11.140 Å
Sr ×8; neighbours 10 O at 2.79–2.85 Å
Sr ×8; neighbours 8 O at 2.36–2.69 Å
Gd ×8; neighbours 8 O at 2.26–2.64 Å
Ga ×8; neighbours 4 O at 1.82–1.84 Å
O ×16; neighbours 1 Ga at 1.82 Å, 3 Sr at 2.36–2.85 Å, 2 Gd at 2.64 Å
O ×16; neighbours 1 Ga at 1.84 Å, 1 Gd at 2.26 Å, 4 Sr at 2.69–2.79 Å
O ×8; neighbours 2 Gd at 2.45 Å, 4 Sr at 2.46–2.79 Å
Volume 123.5 Å³ per formula unit, formation energy -3.087 eV/atom